# Chlorides of Ho (calculated, ±3 kJ/mol per atom of the compound)

| compound | Cl per Ho | formation energy per Ho (kJ/mol) | formation energy per Cl (kJ/mol) |
| --- | --- | --- | --- |
| HoCl2 | 2.00 | −657 | −328 |
| HoCl3 | 3.00 | −967 | −322 |

2 HoCl2 + Cl2 -> 2 HoCl3: −621 ± 15 kJ/mol, or −311 per Cl

* * *

# Bromides of Ho (±0.7 kcal/mol per atom of the compound)

- HoBr2: Br per Ho 2.00, formation energy per Ho -128 kcal/mol, formation energy per Br -64 kcal/mol
- HoBr3: Br per Ho 3.00, formation energy per Ho -188 kcal/mol, formation energy per Br -63 kcal/mol

2 HoBr2 + Br2 → 2 HoBr3: -119 ± 4 kcal/mol, or -60 per Br

* * *

# Hydrides of Ho (±1.2 kcal/mol per atom of the compound)

| compound | H per Ho | formation energy per Ho (kcal/mol) | formation energy per H (kcal/mol) |
| --- | --- | --- | --- |
| HoH2 | 2.00 | -53 | -26 |
| HoH3 | 3.00 | -63 | -21 |

2 HoH2 + H2 → 2 HoH3: -20 ± 10 kcal/mol, or -10 per H

* * *

# Sulfides of In (±0.03 eV per atom of the compound)

- InS: S per In 1.00, formation energy per In -1.36 eV, formation energy per S -1.36 eV
- In6S7: S per In 1.17, formation energy per In -1.48 eV, formation energy per S -1.27 eV
- In2S3: S per In 1.50, formation energy per In -1.85 eV, formation energy per S -1.24 eV

6 InS + S -> In6S7: -0.74 ± 0.4 eV, or -0.74 per S
In6S7 + 2 S → 3 In2S3: -2.22 ± 0.5 eV, or -1.11 per S